Isostructural Eu2EWO6, E = V, Fe, Ni and Zn, Fm-3m (No. 225) (computed, from a machine-learned potential, ±0.03 eV per atom)

| compound | a (Å) | E–O distance (Å) | formation energy (eV per formula unit) |
| --- | --- | --- | --- |
| Eu2VWO6 | 7.843 | 1.99 | -28.81 |
| Eu2FeWO6 | 7.910 | 2.04 | -26.70 |
| Eu2NiWO6 | 7.849 | 2.02 | -26.35 |
| Eu2ZnWO6 | 7.908 | 2.05 | -27.26 |


Isostructural GEuHg2, G = Mg, Ca and Sr, Fm-3m (No. 225) (±0.05 eV per atom)

| compound | a (Å) | volume per formula unit (Å³) | G–Hg distance (Å) | formation energy from the elements (eV per formula unit) |
| --- | --- | --- | --- | --- |
| MgEuHg2 | 7.302 | 97.3 | 3.16 | -2.01 |
| CaEuHg2 | 7.604 | 109.9 | 3.29 | -2.46 |
| SrEuHg2 | 7.799 | 118.6 | 3.38 | -2.45 |